Crystal structures (computed, ±0.05 eV per atom)

KTbEuGeO6
Space group F-43m (No. 216), 40 atoms in the conventional cell
Cell: a = 7.925 Å
K ×4 at 0.7500 0.7500 0.2500
Tb ×4 at 0.0000 0.0000 0.0000
Eu ×4 at 0.2500 0.7500 0.2500
Ge ×4 at 0.5000 0.5000 0.5000
O ×24 at 0.7359 0.5000 0.5000
Volume 124.4 Å³ per formula unit, formation energy -26.14 eV per formula unit

Li3BiP2O8
Space group P2_1/c (No. 14), 56 atoms in the conventional cell
Cell: a = 4.983 Å, b = 17.529 Å, c = 8.481 Å, β = 122.85 °
Li ×4 at 0.6573 0.6884 0.9526
Li ×4 at 0.1707 0.9055 0.4867
Li ×4 at 0.9505 0.0599 0.2387
Bi ×4 at 0.7559 0.8762 0.0637
P ×4 at 0.0956 0.7251 0.3675
P ×4 at 0.4427 0.5318 0.7435
O ×4 at 0.1490 0.2207 0.0759
O ×4 at 0.4377 0.7124 0.5410
O ×4 at 0.2906 0.4083 0.1500
O ×4 at 0.0111 0.6687 0.2127
O ×4 at 0.7353 0.0543 0.9658
O ×4 at 0.7909 0.0330 0.6916
O ×4 at 0.1175 0.8097 0.3175
O ×4 at 0.5880 0.4518 0.7708
Volume 155.6 Å³ per formula unit, formation energy -33.63 eV per formula unit

NaAsO2
Space group Pbca (No. 61), 32 atoms in the conventional cell
Cell: a = 5.022 Å, b = 14.545 Å, c = 6.745 Å
Na ×8 at 0.2686 0.6960 0.1020
As ×8 at 0.2506 0.4201 0.1027
O ×8 at 0.3054 0.6626 0.4309
O ×8 at 0.5616 0.1286 0.6912
Volume 61.6 Å³ per formula unit, formation energy -6.88 eV per formula unit

MgCu2Mn3O8
Space group C2/m (No. 12), 28 atoms in the conventional cell
Cell: a = 10.776 Å, b = 5.732 Å, c = 5.254 Å, β = 113.62 °
Mg ×2 at 0.0000 0.5000 0.5000
Mn ×2 at 0.5000 0.5000 0.5000
Mn ×4 at 0.0000 0.7480 0.0000
Cu ×4 at 0.7507 0.0000 0.0021
O ×4 at 0.5979 0.5000 0.2295
O ×4 at 0.9038 0.5000 0.7652
O ×8 at 0.8824 0.2545 0.1977
Volume 148.7 Å³ per formula unit, formation energy -24.39 eV per formula unit

Nd12Co6Sn
Space group Im-3 (No. 204), 38 atoms in the conventional cell
Cell: a = 9.857 Å
Nd ×24 at 0.6937 0.5000 0.8025
Co ×12 at 0.0000 0.1150 0.5000
Sn ×2 at 0.5000 0.5000 0.5000
Volume 478.8 Å³ per formula unit, formation energy -3.96 eV per formula unit

ZnFeSi2O6
Space group Pbca (No. 61), 80 atoms in the conventional cell
Cell: a = 5.196 Å, b = 18.276 Å, c = 8.957 Å
Zn ×8 at 0.1250 0.6245 0.6533
Fe ×8 at 0.8662 0.1217 0.4845
Si ×8 at 0.0553 0.2289 0.1600
Si ×8 at 0.2013 0.5267 0.3350
O ×8 at 0.4391 0.6896 0.0004
O ×8 at 0.8052 0.9336 0.5181
O ×8 at 0.2032 0.0617 0.8372
O ×8 at 0.4007 0.9470 0.6992
O ×8 at 0.4554 0.8169 0.1614
O ×8 at 0.6739 0.6978 0.2674
Volume 106.3 Å³ per formula unit, formation energy -25.71 eV per formula unit